Crystal structures (calculated, ±0.07 eV/atom)

Li3Hg
Space group I4/mmm (No. 139), 8 atoms in the conventional cell
Cell: a = 4.333 Å, c = 7.195 Å
Li ×4 at 0.5000 0.0000 0.7500; neighbours 4 Hg at 2.82 Å, 8 Li at 2.82–3.06 Å
Li ×2 at 0.0000 0.0000 0.5000; neighbours 8 Li at 2.82 Å, 4 Hg at 3.06 Å
Hg ×2 at 0.0000 0.0000 0.0000; neighbours 12 Li at 2.82–3.06 Å
Volume 67.5 Å³ per formula unit, formation energy -0.288 eV/atom

---

CsMoH2AsO7
Space group P-1 (No. 2), 48 atoms in the conventional cell
Cell: a = 7.765 Å, b = 9.777 Å, c = 10.926 Å, α = 64.24 °, β = 70.60 °, γ = 73.14 °
Cs ×2 at 0.6707 0.7054 0.3336; neighbours 11 O at 3.02–3.93 Å
Cs ×2 at 0.8013 0.3150 0.0514; neighbours 12 O at 3.08–3.82 Å
Mo ×2 at 0.1245 0.7567 0.3667; neighbours 6 O at 1.70–2.31 Å
Mo ×2 at 0.8733 0.6849 0.6915; neighbours 6 O at 1.70–2.33 Å
As ×2 at 0.2052 0.9557 0.5568; neighbours 4 O at 1.67–1.72 Å
As ×2 at 0.6973 0.9206 0.8662; neighbours 4 O at 1.65–1.72 Å
H ×2 at 0.4910 0.8669 0.6119; neighbours 1 O at 0.99 Å
H ×2 at 0.6823 0.9981 0.0330; neighbours 1 O at 1.00 Å
H ×2 at 0.4763 0.5381 0.1914; neighbours 1 O at 0.97 Å
H ×2 at 0.5243 0.6903 0.0712; neighbours 1 O at 0.97 Å
O ×2 at 0.0915 0.8435 0.5406; neighbours 1 As at 1.69 Å, 2 Mo at 2.31–2.33 Å
O ×2 at 0.2964 0.0886 0.4047; neighbours 1 As at 1.68 Å, 1 Mo at 2.22 Å
O ×2 at 0.0843 0.0311 0.6774; neighbours 1 As at 1.67 Å, 1 Mo at 2.21 Å, 2 Cs at 3.51–3.56 Å
O ×2 at 0.3892 0.8221 0.6165; neighbours 1 H at 0.99 Å, 1 As at 1.72 Å, 2 Cs at 3.24–3.57 Å
O ×2 at 0.6948 0.0986 0.7404; neighbours 1 As at 1.68 Å, 1 Mo at 1.99 Å, 1 Cs at 3.07 Å
O ×2 at 0.8629 0.7862 0.8191; neighbours 1 As at 1.68 Å, 1 Mo at 2.00 Å, 1 Cs at 3.08 Å
O ×2 at 0.4873 0.8773 0.9232; neighbours 1 As at 1.65 Å, 2 Cs at 3.20–3.93 Å
O ×2 at 0.7743 0.9205 0.9966; neighbours 1 H at 1.00 Å, 1 As at 1.72 Å, 2 Cs at 3.30–3.45 Å
O ×2 at 0.0437 0.5437 0.7596; neighbours 1 Mo at 1.71 Å, 3 Cs at 3.07–3.57 Å
O ×2 at 0.6769 0.6063 0.7779; neighbours 1 Mo at 1.70 Å, 2 Cs at 3.30–3.58 Å
O ×2 at 0.0946 0.7264 0.2337; neighbours 1 Mo at 1.70 Å, 2 Cs at 3.12–3.14 Å
O ×2 at 0.2962 0.6102 0.4270; neighbours 1 Mo at 1.71 Å, 2 Cs at 3.02–3.07 Å
O ×2 at 0.9206 0.6742 0.5142; neighbours 2 Mo at 1.89–1.92 Å, 1 Cs at 3.07 Å
O ×2 at 0.5769 0.5953 0.1372; neighbours 2 H at 0.97 Å, 3 Cs at 3.13–3.82 Å
Volume 173.6 Å³ per formula unit, formation energy -1.728 eV/atom

---

Sr3Cr2O8
Space group C2 (No. 5), 26 atoms in the conventional cell
Cell: a = 9.598 Å, b = 5.526 Å, c = 7.424 Å, β = 115.37 °
Sr ×4 at 0.7966 0.0037 0.8901; neighbours 10 O at 2.43–2.88 Å
Sr ×2 at 0.5000 0.5388 0.5000; neighbours 10 O at 2.56–3.24 Å
Cr ×4 at 0.5943 0.0028 0.2832; neighbours 4 O at 1.68–1.71 Å
O ×4 at 0.7679 0.5013 0.8049; neighbours 1 Cr at 1.71 Å, 4 Sr at 2.59–2.83 Å
O ×4 at 0.5125 0.2588 0.7977; neighbours 1 Cr at 1.70 Å, 4 Sr at 2.63–2.88 Å
O ×4 at 0.5252 0.7612 0.8147; neighbours 1 Cr at 1.71 Å, 4 Sr at 2.56–2.87 Å
O ×4 at 0.8229 0.4530 0.4695; neighbours 1 Cr at 1.68 Å, 3 Sr at 2.43–3.24 Å
Volume 177.9 Å³ per formula unit, formation energy -2.660 eV/atom

---

Ca2SiO5
Space group P2_1/c (No. 14), 64 atoms in the conventional cell
Cell: a = 9.774 Å, b = 9.217 Å, c = 10.264 Å, β = 92.41 °
Ca ×4 at 0.4626 0.6982 0.9045; neighbours 7 O at 2.26–3.01 Å
Ca ×4 at 0.0523 0.2841 0.4067; neighbours 6 O at 2.23–2.40 Å
Ca ×4 at 0.3434 0.5095 0.5812; neighbours 6 O at 2.27–2.93 Å
Ca ×4 at 0.1733 0.4900 0.1076; neighbours 6 O at 2.23–2.56 Å
Si ×4 at 0.1542 0.7231 0.8606; neighbours 4 O at 1.59–1.69 Å
Si ×4 at 0.3437 0.2594 0.3459; neighbours 4 O at 1.61–1.66 Å
O ×4 at 0.0372 0.6355 0.9333; neighbours 1 Si at 1.61 Å, 3 Ca at 2.34–2.56 Å
O ×4 at 0.4586 0.3553 0.4310; neighbours 1 Si at 1.65 Å, 3 Ca at 2.31–2.41 Å
O ×4 at 0.2570 0.8014 0.9624; neighbours 1 Si at 1.59 Å, 2 Ca at 2.27–2.32 Å
O ×4 at 0.2638 0.1596 0.4537; neighbours 1 Si at 1.66 Å, 3 Ca at 2.30–3.01 Å
O ×4 at 0.2502 0.6145 0.7689; neighbours 1 Si at 1.69 Å, 2 Ca at 2.37–2.57 Å
O ×4 at 0.2231 0.3671 0.2908; neighbours 1 Si at 1.62 Å, 2 Ca at 2.23 Å
O ×4 at 0.1043 0.8144 0.7333; neighbours 1 Si at 1.61 Å, 2 Ca at 2.25–2.33 Å
O ×4 at 0.4112 0.1677 0.2310; neighbours 1 Si at 1.61 Å, 2 Ca at 2.26–2.32 Å
O ×4 at 0.4115 0.9868 0.5595; neighbours 3 Ca at 2.33–2.41 Å
O ×4 at 0.0443 0.0134 0.0503; neighbours 1 O at 1.34 Å, 3 Ca at 2.36–2.93 Å
Volume 115.5 Å³ per formula unit, formation energy -2.716 eV/atom

---

Th4Co10Si
Space group I4_1/amd (No. 141), 60 atoms in the conventional cell, origin choice 2
Cell: a = 8.752 Å, c = 13.419 Å
Th ×16 at 0.0000 0.5433 0.8747; neighbours 12 Co at 2.59–3.90 Å, 9 Th at 3.45–5.13 Å, 1 Si at 3.81 Å
Co ×8 at 0.0000 0.0000 0.5000; neighbours 8 Co at 2.40–2.89 Å, 2 Si at 2.76 Å, 4 Th at 3.30 Å
Co ×32 at 0.2349 0.3836 0.4469; neighbours 5 Co at 2.30–2.89 Å, 1 Si at 2.55 Å, 5 Th at 2.59–3.90 Å
Si ×4 at 0.0000 0.2500 0.3750; neighbours 12 Co at 2.55–2.76 Å, 4 Th at 3.81 Å
Volume 256.9 Å³ per formula unit, formation energy 0.150 eV/atom

---

Zn3Bi2O7
Space group P2_1 (No. 4), 24 atoms in the conventional cell
Cell: a = 5.521 Å, b = 5.418 Å, c = 10.228 Å, β = 103.47 °
Zn ×2 at 0.7630 0.2524 0.5030; neighbours 4 O at 1.95–2.07 Å
Zn ×2 at 0.4877 0.2111 0.0776; neighbours 4 O at 1.97–2.03 Å
Zn ×2 at 0.9214 0.2111 0.9211; neighbours 4 O at 1.97–2.03 Å
Bi ×2 at 0.3489 0.2433 0.7178; neighbours 6 O at 2.05–2.15 Å
Bi ×2 at 0.8938 0.7593 0.7131; neighbours 7 O at 2.18–2.88 Å
O ×2 at 0.1560 0.3447 0.0864; neighbours 3 Zn at 1.99–2.03 Å, 1 Bi at 2.18 Å
O ×2 at 0.4215 0.8465 0.0896; neighbours 3 Zn at 2.01–2.03 Å, 1 Bi at 2.15 Å
O ×2 at 0.9345 0.9040 0.2051; neighbours 1 Zn at 1.97 Å, 2 Bi at 2.10–2.22 Å
O ×2 at 0.7429 0.4343 0.1823; neighbours 1 Zn at 1.97 Å, 2 Bi at 2.08–2.25 Å
O ×2 at 0.5606 0.0837 0.3463; neighbours 1 Zn at 1.95 Å, 2 Bi at 2.06–2.62 Å
O ×2 at 0.1082 0.0817 0.5460; neighbours 2 Zn at 2.03–2.07 Å, 3 Bi at 2.13–2.88 Å
O ×2 at 0.6495 0.1080 0.6552; neighbours 1 Zn at 1.97 Å, 2 Bi at 2.05–2.32 Å
Volume 148.7 Å³ per formula unit, formation energy -1.360 eV/atom

---

ZnCu3Ti4O12
Space group Im-3 (No. 204), 40 atoms in the conventional cell
Cell: a = 7.328 Å
Ti ×8 at 0.7500 0.7500 0.7500; neighbours 6 O at 1.94 Å
Zn ×2 at 0.0000 0.0000 0.0000
Cu ×6 at 0.5000 0.5000 0.0000; neighbours 4 O at 1.95 Å
O ×24 at 0.3221 0.8021 0.5000; neighbours 2 Ti at 1.94 Å, 1 Cu at 1.95 Å
Volume 196.8 Å³ per formula unit, formation energy -2.322 eV/atom

---

ReHC4O4
Space group P2_1/c (No. 14), 120 atoms in the conventional cell
Cell: a = 12.448 Å, b = 12.128 Å, c = 16.699 Å, β = 132.02 °
Re ×4 at 0.7240 0.4506 0.4722; neighbours 2 H at 1.82 Å, 4 C at 1.94–2.01 Å, 2 Re at 3.29 Å
Re ×4 at 0.6496 0.2692 0.5759; neighbours 2 H at 1.82 Å, 4 C at 1.94–2.01 Å, 2 Re at 3.29 Å
Re ×4 at 0.3147 0.2997 0.4719; neighbours 2 H at 1.82 Å, 4 C at 1.94–2.01 Å, 2 Re at 3.29 Å
H ×4 at 0.6076 0.3841 0.4886; neighbours 2 Re at 1.82 Å
H ×4 at 0.4961 0.3477 0.5386; neighbours 2 Re at 1.82 Å
H ×4 at 0.3224 0.4505 0.4730; neighbours 2 Re at 1.82 Å
C ×4 at 0.8137 0.5361 0.4324; neighbours 1 O at 1.15 Å, 1 Re at 1.94 Å
C ×4 at 0.5308 0.4748 0.3241; neighbours 1 O at 1.14 Å, 1 Re at 2.01 Å
C ×4 at 0.7547 0.3166 0.4259; neighbours 1 O at 1.15 Å, 1 Re at 1.95 Å
C ×4 at 0.9153 0.4380 0.6228; neighbours 1 O at 1.14 Å, 1 Re at 2.00 Å
C ×4 at 0.5439 0.1745 0.4446; neighbours 1 O at 1.14 Å, 1 Re at 2.00 Å
C ×4 at 0.7586 0.3715 0.7030; neighbours 1 O at 1.14 Å, 1 Re at 2.01 Å
C ×4 at 0.6487 0.1566 0.6578; neighbours 1 O at 1.15 Å, 1 Re at 1.94 Å
C ×4 at 0.8285 0.2075 0.6248; neighbours 1 O at 1.15 Å, 1 Re at 1.94 Å
C ×4 at 0.3155 0.1414 0.4559; neighbours 1 O at 1.15 Å, 1 Re at 1.94 Å
C ×4 at 0.1143 0.2941 0.4055; neighbours 1 O at 1.15 Å, 1 Re at 1.94 Å
C ×4 at 0.3857 0.2730 0.6182; neighbours 1 O at 1.14 Å, 1 Re at 1.99 Å
C ×4 at 0.2635 0.3203 0.3301; neighbours 1 O at 1.14 Å, 1 Re at 2.01 Å
O ×4 at 0.8663 0.5854 0.4078; neighbours 1 C at 1.15 Å
O ×4 at 0.4232 0.4922 0.2400; neighbours 1 C at 1.14 Å
O ×4 at 0.7713 0.2371 0.3982; neighbours 1 C at 1.15 Å
O ×4 at 0.0244 0.4333 0.7087; neighbours 1 C at 1.14 Å
O ×4 at 0.4867 0.1205 0.3702; neighbours 1 C at 1.14 Å
O ×4 at 0.8241 0.4295 0.7749; neighbours 1 C at 1.14 Å
O ×4 at 0.6498 0.0913 0.7080; neighbours 1 C at 1.15 Å
O ×4 at 0.9337 0.1682 0.6546; neighbours 1 C at 1.15 Å
O ×4 at 0.3134 0.0476 0.4458; neighbours 1 C at 1.15 Å
O ×4 at 0.9962 0.2930 0.3677; neighbours 1 C at 1.15 Å
O ×4 at 0.4292 0.2531 0.7021; neighbours 1 C at 1.14 Å
O ×4 at 0.2408 0.3267 0.2521; neighbours 1 C at 1.14 Å
Volume 156.1 Å³ per formula unit, formation energy -0.691 eV/atom


Crystal structure (±3 kJ/mol per atom)

Sr2LaSbO6
Space group Pn-3 (No. 201), 40 atoms in the conventional cell
Cell: a = 8.454 Å
Sr ×2; neighbours 12 O at 2.99 Å
Sr ×6; neighbours 8 O at 2.52–3.08 Å
La ×4; neighbours 6 O at 2.35 Å
Sb ×4; neighbours 6 O at 1.98 Å
O ×24; neighbours 1 Sb at 1.98 Å, 1 La at 2.35 Å, 3 Sr at 2.52–3.08 Å
Volume 151.0 Å³ per formula unit, formation energy -2796 kJ/mol